Relaxed crystal structures (computed, machine-learned potential, ±3 kJ/mol per atom)

Sr4Y2Fe6O15
Space group Fmmm (No. 69), 108 atoms in the conventional cell
Cell: a = 7.582 Å, b = 7.834 Å, c = 22.767 Å
Sr ×16 at 0.0000 0.2630 0.4183
Y ×8 at 0.5000 0.7500 0.2500
Fe ×8 at 0.2485 0.0000 0.5000
Fe ×16 at 0.7558 0.0000 0.3318
O ×16 at 0.7500 0.2500 0.3126
O ×8 at 0.0000 0.0000 0.3023
O ×8 at 0.5000 0.0000 0.3201
O ×16 at 0.7852 0.0000 0.4131
O ×4 at 0.5000 0.0000 0.5000
O ×8 at 0.2500 0.7500 0.5000
Volume 338.1 Å³ per formula unit, formation energy -6622 kJ/mol

Mg6FeTiO8
Space group P4/mmm (No. 123), 16 atoms in the conventional cell
Cell: a = 4.211 Å, c = 8.518 Å
Mg ×1 at 0.0000 0.0000 0.5000
Mg ×1 at 0.5000 0.5000 0.5000
Mg ×4 at 0.0000 0.5000 0.2536
Ti ×1 at 0.5000 0.5000 0.0000
Fe ×1 at 0.0000 0.0000 0.0000
O ×2 at 0.0000 0.0000 0.2564
O ×2 at 0.5000 0.5000 0.2554
O ×2 at 0.0000 0.5000 0.0000
O ×2 at 0.0000 0.5000 0.5000
Volume 151.0 Å³ per formula unit, formation energy -4309 kJ/mol
Same arrangement of atoms: Mg6CuSnO8, Mg6ZnCdO8, Mg6CuMnO8, LiMg6BiO8